Mixtures of solids and their lowest-energy products at 0 K (calculated, machine-learned potential)

US3 + 2 La = 2 LaS + US   -7.41 ± 0.5 eV
RuF4 + 4 Rb = Ru + 4 RbF   -14.89 ± 0.18 eV
CaSe + Tb2Se3: no products of lower energy found
Lu2Se3 + CaSe: no products of lower energy found
ScN + Hf3N4: no products of lower energy found
InI3 + PI3: no products of lower energy found
CaCl2 + 2 Rb = Ca + 2 RbCl   -0.74 ± 0.1 eV
K2Se + Yb2Se3 = 2 KYbSe2   -1.59 ± 0.2 eV
LuN + Mn: no products of lower energy found
CCl4 + GeCl4: no products of lower energy found